Crystal structures (computed, ±0.03 eV/atom)

ZnBi3P3O13
Space group P2_1 (No. 4), 40 atoms in the conventional cell
Cell: a = 6.947 Å, b = 7.252 Å, c = 11.428 Å, β = 102.23 °
Zn ×2 at 0.1157 0.6648 0.1565; neighbours 4 O at 1.90–2.09 Å
Bi ×2 at 0.6964 0.2268 0.2703; neighbours 5 O at 2.07–2.75 Å
Bi ×2 at 0.2407 0.2554 0.4812; neighbours 5 O at 2.10–2.74 Å
Bi ×2 at 0.6224 0.4693 0.9873; neighbours 6 O at 2.07–2.67 Å
P ×2 at 0.7665 0.2829 0.5617; neighbours 4 O at 1.50–1.55 Å
P ×2 at 0.3141 0.2584 0.7606; neighbours 4 O at 1.52–1.56 Å
P ×2 at 0.9174 0.7561 0.8777; neighbours 4 O at 1.52–1.57 Å
O ×2 at 0.0157 0.7667 0.7665; neighbours 1 P at 1.57 Å, 1 Bi at 2.15 Å
O ×2 at 0.1924 0.6686 0.3267; neighbours 1 P at 1.50 Å, 1 Zn at 1.90 Å
O ×2 at 0.3080 0.1190 0.6565; neighbours 1 P at 1.55 Å, 1 Bi at 2.19 Å
O ×2 at 0.8023 0.5737 0.8682; neighbours 1 P at 1.54 Å, 1 Bi at 2.17 Å
O ×2 at 0.0864 0.7362 0.5188; neighbours 1 P at 1.55 Å, 2 Bi at 2.28–2.56 Å
O ×2 at 0.4087 0.6560 0.9073; neighbours 3 Bi at 2.07–2.60 Å
O ×2 at 0.5659 0.2319 0.4815; neighbours 1 P at 1.54 Å, 2 Bi at 2.27–2.75 Å
O ×2 at 0.1834 0.1958 0.8440; neighbours 1 P at 1.52 Å, 1 Zn at 2.09 Å, 1 Bi at 2.67 Å
O ×2 at 0.0773 0.7638 0.9930; neighbours 1 P at 1.53 Å, 1 Zn at 1.97 Å, 1 Bi at 2.53 Å
O ×2 at 0.2224 0.4190 0.1313; neighbours 1 P at 1.52 Å, 1 Zn at 1.97 Å
O ×2 at 0.2257 0.9899 0.4068; neighbours 1 P at 1.54 Å, 1 Bi at 2.10 Å
O ×2 at 0.2446 0.4390 0.6907; neighbours 1 P at 1.56 Å, 2 Bi at 2.16–2.74 Å
O ×2 at 0.4737 0.7776 0.1659; neighbours 1 P at 1.54 Å, 1 Bi at 2.22 Å
Volume 281.3 Å³ per formula unit, formation energy -1.994 eV/atom

Na6Ca4Nb20Si21S15O144
Space group P1 (No. 1), 210 atoms in the conventional cell
Cell: a = 8.774 Å, b = 15.167 Å, c = 22.599 Å, α = 89.79 °, β = 89.87 °, γ = 89.96 °
Na: neighbours 6 to 7 O at 2.26–3.04 Å
Ca: neighbours 6 O at 2.15–2.44 Å
Nb: neighbours 6 O at 1.81–2.28 Å
Si: neighbours 4 O at 1.54–1.71 Å
S: neighbours 4 O at 1.43–1.51 Å
O: neighbours 0 to 1 S at 1.43–1.51 Å, 0 to 1 Ca at 2.15–2.44 Å, 0 to 1 Na at 2.26–3.04 Å, 0 to 1 Si at 1.54–1.71 Å, 0 to 1 Nb at 1.81–2.28 Å
Volume 3007.4 Å³ per formula unit, formation energy -2.534 eV/atom